Relaxed crystal structure (computed, ±0.05 eV/atom)

### Na3Au
Space group Fm-3m (No. 225), 16 atoms in the conventional cell
Cell: a = 7.246 Å
Na ×8 at 0.2500 0.7500 0.7500; neighbours 10 Na at 3.14–3.62 Å, 4 Au at 3.14 Å
Na ×4 at 0.5000 0.0000 0.5000; neighbours 8 Na at 3.14 Å, 6 Au at 3.62 Å
Au ×4 at 0.0000 0.5000 0.0000; neighbours 14 Na at 3.14–3.62 Å
Volume 95.1 Å³ per formula unit, formation energy -0.079 eV/atom